Relaxed crystal structure (calculated, from a machine-learned potential, ±0.7 kcal/mol per atom)

### Co3P2O16
Space group P-1 (No. 2), 21 atoms in the conventional cell
Cell: a = 4.347 Å, b = 7.528 Å, c = 9.382 Å, α = 68.75 °, β = 76.64 °, γ = 86.32 °
Co ×2 at 0.0054 0.2069 0.4375; neighbours 6 O at 1.62–2.18 Å
Co ×1 at 0.0000 0.0000 0.0000; neighbours 4 O at 1.60–1.92 Å
P ×2 at 0.3674 0.0035 0.6885; neighbours 4 O at 1.52–1.57 Å
O ×2 at 0.0250 0.2269 0.9516; neighbours 1 Co at 1.60 Å
O ×2 at 0.5892 0.4462 0.7549; neighbours 1 O at 1.20 Å
O ×2 at 0.3057 0.4165 0.2343; neighbours 1 O at 1.20 Å, 1 Co at 2.18 Å
O ×2 at 0.7975 0.3844 0.4622; neighbours 1 Co at 1.62 Å
O ×2 at 0.1908 0.8202 0.7132; neighbours 1 P at 1.54 Å, 1 Co at 1.89 Å
O ×2 at 0.7720 0.8102 0.4066; neighbours 1 P at 1.54 Å, 1 Co at 1.89 Å
O ×2 at 0.3842 0.0081 0.8475; neighbours 1 P at 1.52 Å, 1 Co at 1.92 Å
O ×2 at 0.2824 0.0066 0.4002; neighbours 1 P at 1.57 Å, 2 Co at 1.95–2.02 Å
Volume 278.3 Å³ per formula unit, formation energy −450 kcal/mol